Relaxed crystal structures (calculated, ±0.03 eV/atom)

### TlBa2Mn2O7
Space group Pmm2 (No. 25), 12 atoms in the conventional cell
Cell: a = 3.713 Å, b = 13.526 Å, c = 3.724 Å
Ba ×2 at 0.0000 0.1975 0.5016
Mn ×2 at 0.5000 0.3667 0.0016
Tl ×1 at 0.5000 0.0000 0.0671
O ×1 at 0.0000 0.0000 0.4347
O ×2 at 0.5000 0.3540 0.5020
O ×2 at 0.0000 0.3541 0.0028
O ×2 at 0.5000 0.1534 0.9912
Volume 187.0 Å³ per formula unit, formation energy -1.867 eV/atom

---

### Tl2Ba2Zn2Mn3O10
Space group P1 (No. 1), 19 atoms in the conventional cell
Cell: a = 3.474 Å, b = 3.867 Å, c = 19.573 Å, α = 84.71 °, β = 89.12 °, γ = 89.99 °
Ba ×1 at 0.8343 0.8558 0.2914
Ba ×1 at 0.3035 0.1384 0.6855
Mn ×1 at 0.6438 0.5782 0.8170
Mn ×1 at 0.3861 0.4225 0.1496
Mn ×1 at 0.5273 0.4995 0.9860
Tl ×1 at 0.3225 0.2435 0.4339
Tl ×1 at 0.8123 0.7139 0.5563
Zn ×1 at 0.0889 0.0404 0.8984
Zn ×1 at 0.9191 0.9581 0.0740
O ×1 at 0.6358 0.0759 0.8222
O ×1 at 0.8244 0.6198 0.7278
O ×1 at 0.2061 0.5471 0.8841
O ×1 at 0.3136 0.3016 0.5376
O ×1 at 0.0754 0.4661 0.0569
O ×1 at 0.8502 0.4007 0.1957
O ×1 at 0.3309 0.3448 0.3293
O ×1 at 0.4210 0.9303 0.1330
O ×1 at 0.8221 0.8400 0.4394
O ×1 at 0.6813 0.0054 0.9730
Volume 261.8 Å³ per formula unit, formation energy -1.842 eV/atom

---

### BaMn2V2O8
Space group I4_1/acd (No. 142), 104 atoms in the conventional cell, origin choice 2
Cell: a = 12.555 Å, c = 8.640 Å
Ba ×8 at 0.0000 0.7500 0.6250
Mn ×16 at 0.1686 0.4186 0.1250
V ×16 at 0.0795 0.5000 0.7500
O ×32 at 0.0006 0.0884 0.6564
O ×32 at 0.8442 0.0734 0.8798
Volume 170.2 Å³ per formula unit, formation energy -2.610 eV/atom
Same arrangement of atoms: BaMg2V2O8, BaCo2V2O8

---

### BaMn9V6O26
Space group P-1 (No. 2), 168 atoms in the conventional cell
Cell: a = 12.616 Å, b = 12.665 Å, c = 12.775 Å, α = 89.86 °, β = 89.64 °, γ = 89.79 °
Ba: neighbours 12 O at 2.80–3.29 Å
Mn: neighbours 6 O at 1.80–2.47 Å
V: neighbours 4 O at 1.67–1.81 Å
O: neighbours 0 to 1 V at 1.67–1.81 Å, 1 to 3 Mn at 1.80–2.47 Å, 0 to 1 Ba at 2.80–3.29 Å
Volume 510.3 Å³ per formula unit, formation energy -2.363 eV/atom

---

### Ba2MnWO6
Space group Fm-3m (No. 225), 40 atoms in the conventional cell
Cell: a = 8.167 Å
Ba ×8 at 0.7500 0.7500 0.2500
Mn ×4 at 0.5000 0.0000 0.0000
W ×4 at 0.0000 0.0000 0.0000
O ×24 at 0.0000 0.0000 0.2353
Volume 136.2 Å³ per formula unit, formation energy -2.842 eV/atom
Same arrangement of atoms: Sr2ErUO6, Rb2NaCeI6, Rb2NaCeBr6, Cs2KScCl6

---

### BaYMn2O5
Space group I4/mmm (No. 139), 36 atoms in the conventional cell
Cell: a = 5.529 Å, c = 15.244 Å
Ba ×4 at 0.0000 0.5000 0.7500
Y ×4 at 0.5000 0.0000 0.0000
Mn ×4 at 0.5000 0.5000 0.8882
Mn ×4 at 0.0000 0.0000 0.8770
O ×4 at 0.5000 0.5000 0.2456
O ×16 at 0.7418 0.7418 0.0915
Volume 116.5 Å³ per formula unit, formation energy -2.866 eV/atom

BaYMn2O6
Space group P2/c (No. 13), 20 atoms in the conventional cell
Cell: a = 7.695 Å, b = 5.450 Å, c = 5.417 Å, β = 90.66 °
Ba ×2; neighbours 12 O at 2.62–3.14 Å
Y ×2; neighbours 12 O at 2.34–3.11 Å
Mn ×4; neighbours 6 O at 1.89–1.98 Å
O ×2; neighbours 2 Mn at 1.89 Å, 4 Y at 2.34–3.11 Å
O ×4; neighbours 2 Mn at 1.95 Å, 2 Y at 2.37–2.66 Å, 2 Ba at 2.86–3.14 Å
O ×4; neighbours 2 Mn at 1.93 Å, 2 Y at 2.47–2.81 Å, 2 Ba at 2.62–2.90 Å
O ×2; neighbours 2 Mn at 1.98 Å, 4 Ba at 2.63–2.82 Å
Volume 113.6 Å³ per formula unit, formation energy -2.744 eV/atom

---

Ba2Y2Mn4O11
Space group Cmmm (No. 65), 38 atoms in the conventional cell
Cell: a = 8.038 Å, b = 15.172 Å, c = 3.779 Å
Ba ×4; neighbours 12 O at 2.76–3.15 Å
Y ×4; neighbours 10 O at 2.44–2.63 Å
Mn ×4; neighbours 5 O at 1.88–2.09 Å
Mn ×4; neighbours 6 O at 1.88–2.18 Å
O ×4; neighbours 2 Mn at 1.92 Å, 2 Y at 2.58 Å, 2 Ba at 3.15 Å
O ×4; neighbours 2 Mn at 1.90 Å, 2 Y at 2.50 Å, 2 Ba at 2.89 Å
O ×4; neighbours 2 Mn at 1.89–2.09 Å, 4 Ba at 2.76 Å
O ×8; neighbours 2 Mn at 1.88–2.18 Å, 2 Y at 2.44 Å, 2 Ba at 2.97 Å
O ×2; neighbours 2 Mn at 1.88 Å, 4 Y at 2.63 Å
Volume 230.4 Å³ per formula unit, formation energy -2.830 eV/atom

---

Ba2YMn3O7
Space group Cmmm (No. 65), 52 atoms in the conventional cell
Cell: a = 7.682 Å, b = 7.987 Å, c = 11.655 Å
Ba ×8; neighbours 10 O at 2.77–3.10 Å
Y ×4; neighbours 8 O at 2.39–2.43 Å
Mn ×2; neighbours 4 O at 1.90 Å
Mn ×2; neighbours 4 O at 2.03–2.09 Å
Mn ×4; neighbours 5 O at 2.03–2.13 Å
Mn ×4; neighbours 5 O at 1.90–2.06 Å
O ×4; neighbours 2 Mn at 1.90–2.09 Å, 4 Ba at 2.83 Å
O ×8; neighbours 2 Mn at 1.90–2.03 Å, 2 Y at 2.43 Å, 2 Ba at 3.10 Å
O ×8; neighbours 2 Mn at 1.94–2.13 Å, 2 Y at 2.39 Å, 2 Ba at 3.03 Å
O ×4; neighbours 2 Mn at 1.91–2.03 Å, 4 Ba at 2.78 Å
O ×4; neighbours 2 Mn at 2.03–2.06 Å, 4 Ba at 2.77 Å
Volume 178.8 Å³ per formula unit, formation energy -2.727 eV/atom